## Reactions of solids, 0 K (calculated)

AgCl + 2 RbCl = Rb2AgCl3   -0.06 ± 0.04 eV
5 AuF3 + 2 BiF3 = Bi2Au5F21   -0.84 ± 0.2 eV
B2O3 + 3 ZnO = Zn3B2O6   -0.36 ± 0.18 eV
4 Ca3N2 + Zr3N4 = 3 Ca4ZrN4   -3.74 ± 0.9 eV

Cs2Se + 3 Bi2Se3 -> 2 CsBi3Se5   -141 ± 50 kJ/mol
Tl2Te + Cr2Te3 -> 2 CrTlTe2   -15 ± 20 kJ/mol
Na2O + 2 TeO3 -> Na2Te2O7   -358 ± 30 kJ/mol
Re2O7 + ZnO -> ZnRe2O8   -90 ± 18 kJ/mol
5 MoO3 + 2 Tl2O -> Tl4Mo5O17   -337 ± 40 kJ/mol
2 KCl + NdCl3 -> K2NdCl5   -36 ± 6 kJ/mol
4 MoO3 + Yb2O3 -> Yb2Mo4O15   -145 ± 30 kJ/mol
3 SrI2 + CaI2 -> Sr3CaI8   40 ± 8 kJ/mol

TcI4 + 2 KI -> K2TcI6   -3 ± 1.5 kcal/mol
3 LuF3 + CsF -> CsLu3F10   -21 ± 2 kcal/mol
SiO2 + ThO2 -> ThSiO4   -2 ± 2 kcal/mol
CsCl + 2 LuCl3 -> CsLu2Cl7   -35 ± 1.7 kcal/mol
CaO + 2 WO2 -> CaW2O5   5 ± 3 kcal/mol
ZrF4 + 2 BaF2 -> Ba2ZrF8   -23 ± 1.8 kcal/mol